# Coordination of Sm by F alone, 42 crystal sites (calculated)

neighbours  share
1           2%
2           19%
3           2%
6           21%
7           7%
8           21%
9           19%
10          5%
11          2%

# Coordination of Sm by N alone, 21 crystal sites

neighbours,share
9,29%
10,19%
7,19%
8,14%
6,14%
12,5%